# Relaxed crystal structures (computed, ±0.05 eV/atom)

RbNiWO3F3
Space group Cc (No. 9), 36 atoms in the conventional cell
Cell: a = 10.199 Å, b = 10.035 Å, c = 7.266 Å, β = 132.09 °
Rb ×4 at 0.9203 0.3621 0.6422
Ni ×4 at 0.0145 0.9996 0.0145
W ×4 at 0.7272 0.2385 0.9816
O ×4 at 0.5079 0.1825 0.7576
O ×4 at 0.3395 0.3750 0.4376
O ×4 at 0.2061 0.8778 0.1191
F ×4 at 0.5227 0.4149 0.2725
F ×4 at 0.2136 0.8655 0.7641
F ×4 at 0.2981 0.3703 0.7608
Volume 138.0 Å³ per formula unit, formation energy -2.345 eV/atom

BiSBr
Space group Pnma (No. 62), 12 atoms in the conventional cell
Cell: a = 8.117 Å, b = 4.029 Å, c = 9.807 Å
Bi ×4 at 0.8617 0.7500 0.3690
S ×4 at 0.8328 0.2500 0.5529
Br ×4 at 0.9880 0.7500 0.8252
Volume 80.2 Å³ per formula unit, formation energy -0.515 eV/atom

MgCo2Si
Space group Imm2 (No. 44), 8 atoms in the conventional cell
Cell: a = 2.773 Å, b = 7.565 Å, c = 4.712 Å
Mg ×2 at 0.5000 0.0000 0.3142
Co ×4 at 0.0000 0.7322 0.1751
Si ×2 at 0.0000 0.0000 0.8356
Volume 49.4 Å³ per formula unit, formation energy -0.052 eV/atom

Mg14NbBi
Space group Amm2 (No. 38), 32 atoms in the conventional cell
Cell: a = 10.351 Å, b = 6.230 Å, c = 10.989 Å
Mg ×2 at 0.0000 0.5000 0.6679
Mg ×2 at 0.0000 0.0000 0.6669
Mg ×4 at 0.5000 0.7514 0.4162
Mg ×4 at 0.0000 0.7522 0.4184
Mg ×8 at 0.2523 0.7428 0.5830
Mg ×4 at 0.2554 0.0000 0.3276
Mg ×4 at 0.2422 0.5000 0.3357
Nb ×2 at 0.5000 0.5000 0.6641
Bi ×2 at 0.5000 0.0000 0.6711
Volume 354.3 Å³ per formula unit, formation energy 0.060 eV/atom

CdH8C2NBr3
Space group P2_1/c (No. 14), 60 atoms in the conventional cell
Cell: a = 8.758 Å, b = 13.516 Å, c = 6.938 Å, β = 97.72 °
Cd ×4 at 0.2093 0.2561 0.0234
H ×4 at 0.6490 0.0959 0.0366
H ×4 at 0.4544 0.5898 0.7031
H ×4 at 0.2352 0.4833 0.6672
H ×4 at 0.3125 0.9424 0.4780
H ×4 at 0.1180 0.5760 0.5986
H ×4 at 0.8893 0.4661 0.0678
H ×4 at 0.3292 0.8087 0.1355
H ×4 at 0.8192 0.3439 0.0939
C ×4 at 0.6521 0.1127 0.8841
C ×4 at 0.7954 0.4222 0.1089
Br ×4 at 0.9901 0.1678 0.2235
Br ×4 at 0.4157 0.1598 0.3092
Br ×4 at 0.2050 0.4063 0.2843
N ×4 at 0.7813 0.4422 0.3159
Volume 203.4 Å³ per formula unit, formation energy -0.470 eV/atom

MoH18C5N4O4
Space group P2_13 (No. 198), 128 atoms in the conventional cell
Cell: a = 10.828 Å
Mo ×4 at 0.9957 0.4957 0.0043
H ×12 at 0.8297 0.7310 0.9947
H ×12 at 0.7295 0.8576 0.9981
H ×12 at 0.2513 0.1375 0.1315
H ×12 at 0.8866 0.0457 0.0415
H ×12 at 0.9297 0.2028 0.0658
H ×12 at 0.9234 0.0956 0.1937
C ×4 at 0.8592 0.8592 0.8592
C ×4 at 0.1551 0.1551 0.1551
C ×12 at 0.9434 0.1080 0.0961
N ×12 at 0.8048 0.8155 0.9605
N ×4 at 0.0755 0.0755 0.0755
O ×4 at 0.0907 0.5907 0.9093
O ×12 at 0.8613 0.5780 0.0449
Volume 317.4 Å³ per formula unit, formation energy -0.490 eV/atom
Same arrangement of atoms: CrH18C5N4O4

---

MgH15B3O13
Space group P2_1/c (No. 14), 128 atoms in the conventional cell
Cell: a = 6.778 Å, b = 12.957 Å, c = 11.797 Å, β = 104.39 °
Mg ×4 at 0.7543 0.7169 0.8803
B ×4 at 0.4032 0.6169 0.6847
B ×4 at 0.6221 0.4857 0.8087
B ×4 at 0.2753 0.5137 0.8280
H ×4 at 0.2669 0.5865 0.5126
H ×4 at 0.4155 0.7699 0.7307
H ×4 at 0.8178 0.3909 0.7514
H ×4 at 0.0046 0.5263 0.8718
H ×4 at 0.7922 0.5378 0.9662
H ×4 at 0.5102 0.7655 0.0278
H ×4 at 0.5740 0.6508 0.0575
H ×4 at 0.1339 0.7691 0.0187
H ×4 at 0.0833 0.6641 0.0637
H ×4 at 0.6169 0.9169 0.8572
H ×4 at 0.7919 0.9058 0.9675
H ×4 at 0.0362 0.6869 0.7469
H ×4 at 0.8446 0.7445 0.6731
H ×4 at 0.9831 0.5357 0.6391
H ×4 at 0.7449 0.5343 0.6321
O ×4 at 0.3214 0.6449 0.5620
O ×4 at 0.5005 0.7082 0.7473
O ×4 at 0.2315 0.5833 0.7380
O ×4 at 0.5477 0.5324 0.6950
O ×4 at 0.7232 0.3864 0.8001
O ×4 at 0.4556 0.4630 0.8632
O ×4 at 0.1330 0.4880 0.8881
O ×4 at 0.7667 0.5590 0.8841
O ×4 at 0.6113 0.7136 0.0216
O ×4 at 0.0308 0.7141 0.0022
O ×4 at 0.7322 0.8727 0.8920
O ×4 at 0.9247 0.7324 0.7522
O ×4 at 0.8497 0.5188 0.5894
Volume 250.9 Å³ per formula unit, formation energy -1.649 eV/atom

Li3Sb5P6O24
Space group P1 (No. 1), 38 atoms in the conventional cell
Cell: a = 8.436 Å, b = 8.597 Å, c = 8.607 Å, α = 108.50 °, β = 109.05 °, γ = 109.70 °
Li ×1 at 0.0073 0.2702 0.4575
Li ×1 at 0.1897 0.2152 0.2379
Li ×1 at 0.4965 0.9844 0.7819
Sb ×1 at 0.3152 0.4854 0.9895
Sb ×1 at 0.5055 0.0171 0.3331
Sb ×1 at 0.8183 0.4783 0.9964
Sb ×1 at 0.0324 0.8523 0.5225
Sb ×1 at 0.6509 0.6809 0.6695
P ×1 at 0.3713 0.2424 0.6264
P ×1 at 0.1291 0.7600 0.8836
P ×1 at 0.8650 0.1281 0.7443
P ×1 at 0.2459 0.6179 0.3755
P ×1 at 0.6273 0.3858 0.2599
P ×1 at 0.7500 0.8701 0.1136
O ×1 at 0.0757 0.2562 0.9072
O ×1 at 0.3363 0.0711 0.6610
O ×1 at 0.1509 0.5853 0.8608
O ×1 at 0.2358 0.3127 0.6548
O ×1 at 0.7328 0.1644 0.8178
O ×1 at 0.3586 0.1950 0.4357
O ×1 at 0.5814 0.4060 0.7759
O ×1 at 0.1630 0.8098 0.7347
O ×1 at 0.1548 0.4253 0.3530
O ×1 at 0.8393 0.1526 0.5734
O ×1 at 0.1038 0.6983 0.3625
O ×1 at 0.6575 0.2424 0.3216
O ×1 at 0.6496 0.8222 0.9031
O ×1 at 0.4287 0.3628 0.2063
O ×1 at 0.4330 0.7610 0.5626
O ×1 at 0.2878 0.6244 0.2146
O ×1 at 0.9330 0.0533 0.2291
O ×1 at 0.9266 0.7140 0.8540
O ×1 at 0.6577 0.3439 0.0859
O ×1 at 0.7855 0.5822 0.4233
O ×1 at 0.8309 0.9244 0.6981
O ×1 at 0.2784 0.9317 0.0760
O ×1 at 0.5932 0.8670 0.1706
O ×1 at 0.7793 0.7057 0.1264
Volume 487.2 Å³ per formula unit, formation energy -2.220 eV/atom

Fe2Ir2O5
Space group Pm (No. 6), 9 atoms in the conventional cell
Cell: a = 4.221 Å, b = 3.037 Å, c = 8.200 Å, β = 98.75 °
Fe ×1 at 0.8763 0.5000 0.7345
Fe ×1 at 0.0370 0.5000 0.2937
Ir ×1 at 0.4360 0.0000 0.0088
Ir ×1 at 0.6983 0.0000 0.4841
O ×1 at 0.1321 0.0000 0.8026
O ×1 at 0.7427 0.0000 0.2170
O ×1 at 0.2052 0.0000 0.4426
O ×1 at 0.6417 0.5000 0.9129
O ×1 at 0.2308 0.5000 0.1037
Volume 103.9 Å³ per formula unit, formation energy -0.778 eV/atom